# Lowest-energy products of mixtures of solids, 0 K (computed)

Sc2Se3 + Ni: no products of lower energy found

Nb2O5 + Au: no products of lower energy found

Rb2Se + Cr: no products of lower energy found

AsI3 + HfI4: no products of lower energy found

2 PtS2 + Os = OsS2 + 2 PtS
Formation energies (eV): PtS2 -1.11; Os 0.00; OsS2 -1.44; PtS -0.82.
ΔE = 1×(-1.44) + 2×(-0.82) − 2×(-1.11) − 1×(0.00) = -0.86 ± 0.2 eV

4 CoO + 2 MnO2 = Co3O4 + CoMn2O4
Formation energies (eV): CoO -2.409; MnO2 -5.496; Co3O4 -9.608; CoMn2O4 -13.014.
ΔE = 1×(-9.608) + 1×(-13.014) − 4×(-2.409) − 2×(-5.496) ≈ -1.99 ± 0.2 eV

3 NbI5 + 5 Tm = 3 Nb + 5 TmI3
Formation energies (eV): NbI5 -2.869; Tm 0.000; Nb 0.000; TmI3 -5.927.
ΔE = 3×(0.000) + 5×(-5.927) − 3×(-2.869) − 5×(0.000) ≈ -21.03 ± 0.5 eV

CrBr3 + Ag: no products of lower energy found

Pm2Se3 + EuSe: no products of lower energy found

Hg2Cl2 + 2 Tl = 2 Hg + 2 TlCl
Formation energies (eV): Hg2Cl2 -2.73; Tl 0.00; Hg 0.00; TlCl -2.10.
ΔE = 2×(0.00) + 2×(-2.10) − 1×(-2.73) − 2×(0.00) = -1.47 ± 0.12 eV

---

As2Se3 + 2 Sc ⟶ 2 As + Sc2Se3   −882 ± 30 kJ/mol
10 CsF + 3 Mg ⟶ 6 Cs + Cs4Mg3F10   −165 ± 40 kJ/mol
2 NbBr5 + 5 Eu ⟶ 2 Nb + 5 EuBr2   −2427 ± 30 kJ/mol
SnSe + MgSe: no products of lower energy found
ZrBr4 + IrBr3: no products of lower energy found
6 NbBr5 + 14 Hg ⟶ 7 Hg2Br2 + 2 Nb3Br8   −425 ± 80 kJ/mol
Rh2Se3 + Ga2Se3: no products of lower energy found
CrBr3 + Al ⟶ Cr + AlBr3   −109 ± 10 kJ/mol
GeO2 + Tc: no products of lower energy found
Er2Se3 + 2 Pr ⟶ Er + ErSe + 2 PrSe   −176 ± 30 kJ/mol